# Relaxed crystal structure (calculated, ±0.03 eV/atom)

HoAl3B4O12
Space group R32 (No. 155), 60 atoms in the conventional cell
Cell: a = 9.255 Å, c = 7.193 Å
Ho ×3; neighbours 12 O at 2.31–3.05 Å
Al ×9; neighbours 6 O at 1.85–1.92 Å
B ×9; neighbours 3 O at 1.36 Å
B ×3; neighbours 3 O at 1.38 Å
O ×18; neighbours 1 B at 1.36 Å, 1 Al at 1.85 Å, 1 Ho at 2.31 Å
O ×9; neighbours 1 B at 1.38 Å, 2 Al at 1.91 Å
O ×9; neighbours 1 B at 1.37 Å, 2 Al at 1.92 Å, 2 Ho at 3.05 Å
Volume 177.9 Å³ per formula unit, formation energy −3.224 eV/atom

# Relaxed crystal structures (±1.2 kcal/mol per atom)

### HoH18B3C2S
Space group P2_1/c (No. 14), 100 atoms in the conventional cell
Cell: a = 5.412 Å, b = 21.541 Å, c = 7.942 Å, β = 99.87 °
Ho ×4; neighbours 11 H at 2.24–2.37 Å, 5 B at 2.44–2.76 Å, 1 S at 2.88 Å
B ×4; neighbours 4 H at 1.22 Å, 2 Ho at 2.73–2.76 Å
B ×4; neighbours 4 H at 1.19–1.24 Å, 1 Ho at 2.44 Å
B ×4; neighbours 4 H at 1.22 Å, 2 Ho at 2.74 Å
H ×4; neighbours 1 B at 1.22 Å, 1 Ho at 2.37 Å
H ×4; neighbours 1 B at 1.22 Å, 1 Ho at 2.28 Å
H ×4; neighbours 1 B at 1.22 Å, 1 Ho at 2.27 Å
H ×4; neighbours 1 B at 1.23 Å, 1 Ho at 2.34 Å
H ×4; neighbours 1 B at 1.19 Å
H ×4; neighbours 1 B at 1.23 Å, 1 Ho at 2.27 Å
H ×4; neighbours 1 B at 1.24 Å, 1 Ho at 2.24 Å
H ×4; neighbours 1 B at 1.23 Å, 1 Ho at 2.28 Å
H ×4; neighbours 1 B at 1.22 Å, 1 Ho at 2.32 Å
H ×4; neighbours 1 B at 1.22 Å, 1 Ho at 2.28 Å
H ×4; neighbours 1 B at 1.22 Å, 1 Ho at 2.34 Å
H ×4; neighbours 1 B at 1.22 Å, 1 Ho at 2.29 Å
H ×4; neighbours 1 C at 1.09 Å
H ×4; neighbours 1 C at 1.09 Å
H ×4; neighbours 1 C at 1.09 Å
H ×4; neighbours 1 C at 1.09 Å
H ×4; neighbours 1 C at 1.09 Å
H ×4; neighbours 1 C at 1.09 Å
C ×4; neighbours 3 H at 1.09 Å, 1 S at 1.80 Å
C ×4; neighbours 3 H at 1.09 Å, 1 S at 1.80 Å
S ×4; neighbours 2 C at 1.80 Å, 1 Ho at 2.88 Å
Volume 228.0 Å³ per formula unit, formation energy −154 kcal/mol

---

### YBr2
Space group P4_2/mnm (No. 136), 6 atoms in the conventional cell
Cell: a = 7.180 Å, c = 3.599 Å
Y ×2; neighbours 6 Br at 2.84–2.87 Å
Br ×4; neighbours 3 Y at 2.84–2.87 Å
Volume 92.8 Å³ per formula unit, formation energy −121 kcal/mol

# Relaxed crystal structure (±0.05 eV/atom)

Ho5BSi3
Space group P6_3/mcm (No. 193), 18 atoms in the conventional cell
Cell: a = 8.426 Å, c = 6.224 Å
Ho ×6 at 0.7588 0.0000 0.7500; neighbours 2 B at 2.56 Å, 5 Si at 2.94–3.39 Å, 10 Ho at 3.52–3.72 Å
Ho ×4 at 0.3333 0.6667 0.5000; neighbours 6 Si at 3.01 Å, 8 Ho at 3.11–3.62 Å
Si ×6 at 0.0000 0.6002 0.2500; neighbours 9 Ho at 2.94–3.39 Å
B ×2 at 0.0000 0.0000 0.0000; neighbours 6 Ho at 2.56 Å
Volume 191.3 Å³ per formula unit, formation energy -0.632 eV/atom
Same arrangement of atoms: Er5Ge3C, Dy5Ge3C, Er5Si3C, Pr5NiPb3

# Relaxed crystal structure (±0.7 kcal/mol per atom)

LiHo6B3O14
Space group P2_1/c (No. 14), 96 atoms in the conventional cell
Cell: a = 8.306 Å, b = 15.406 Å, c = 11.877 Å, β = 132.50 °
Li ×4 at 0.1056 0.6102 0.9346; neighbours 4 O at 1.99–2.20 Å
Ho ×4 at 0.4476 0.8219 0.8056; neighbours 7 O at 2.21–2.39 Å
Ho ×4 at 0.0143 0.3256 0.5535; neighbours 8 O at 2.25–3.02 Å
Ho ×4 at 0.1544 0.3573 0.9259; neighbours 8 O at 2.23–2.85 Å
Ho ×4 at 0.3340 0.5130 0.7833; neighbours 7 O at 2.24–2.38 Å
Ho ×4 at 0.7613 0.5040 0.5613; neighbours 7 O at 2.26–2.37 Å
Ho ×4 at 0.5871 0.6659 0.6651; neighbours 8 O at 2.19–3.13 Å
B ×4 at 0.4604 0.8272 0.5287; neighbours 3 O at 1.37 Å
B ×4 at 0.2103 0.9985 0.6454; neighbours 3 O at 1.37–1.39 Å
B ×4 at 0.0422 0.6921 0.7234; neighbours 3 O at 1.37–1.39 Å
O ×4 at 0.1150 0.7509 0.6777; neighbours 1 B at 1.39 Å, 3 Ho at 2.34–2.47 Å
O ×4 at 0.3048 0.4677 0.0936; neighbours 1 B at 1.39 Å, 3 Ho at 2.25–3.13 Å
O ×4 at 0.0624 0.4198 0.7200; neighbours 4 Ho at 2.23–2.33 Å
O ×4 at 0.1443 0.9134 0.6164; neighbours 1 B at 1.37 Å, 1 Li at 1.99 Å, 2 Ho at 2.34–2.39 Å
O ×4 at 0.4838 0.9124 0.5104; neighbours 1 B at 1.37 Å, 3 Ho at 2.37–2.69 Å
O ×4 at 0.3622 0.7963 0.5779; neighbours 1 B at 1.37 Å, 1 Li at 2.15 Å, 3 Ho at 2.32–3.02 Å
O ×4 at 0.1818 0.4493 0.2236; neighbours 1 B at 1.37 Å, 1 Li at 2.00 Å, 2 Ho at 2.27–2.37 Å
O ×4 at 0.2983 0.5985 0.6061; neighbours 4 Ho at 2.25–2.33 Å
O ×4 at 0.4710 0.9105 0.9625; neighbours 4 Ho at 2.21–2.27 Å
O ×4 at 0.2869 0.4145 0.6245; neighbours 4 Ho at 2.24–2.33 Å
O ×4 at 0.2764 0.2313 0.6226; neighbours 4 Ho at 2.19–2.30 Å
O ×4 at 0.0482 0.2225 0.7210; neighbours 1 B at 1.37 Å, 1 Li at 2.20 Å, 3 Ho at 2.41–2.85 Å
O ×4 at 0.0519 0.6056 0.7012; neighbours 1 B at 1.37 Å, 3 Ho at 2.32–2.89 Å
O ×4 at 0.5564 0.7666 0.5047; neighbours 1 B at 1.38 Å, 3 Ho at 2.32–2.39 Å
Volume 280.1 Å³ per formula unit, formation energy -1949 kcal/mol

# Relaxed crystal structure (±0.05 eV per atom)

### HoMnB4
Space group Pbam (No. 55), 24 atoms in the conventional cell
Cell: a = 5.880 Å, b = 11.368 Å, c = 3.384 Å
Ho ×4 at 0.6257 0.1505 0.5000; neighbours 14 B at 2.57–2.70 Å, 4 Mn at 3.02–3.05 Å, 5 Ho at 3.38–3.73 Å
Mn ×4 at 0.6276 0.4161 0.5000; neighbours 10 B at 2.23–2.27 Å, 3 Mn at 2.43–3.38 Å, 4 Ho at 3.02–3.05 Å
B ×4 at 0.9750 0.1914 0.0000; neighbours 3 B at 1.72–1.81 Å, 2 Mn at 2.27 Å, 4 Ho at 2.62–2.70 Å
B ×4 at 0.7820 0.3159 0.0000; neighbours 3 B at 1.79–1.81 Å, 2 Mn at 2.23 Å, 4 Ho at 2.66–2.69 Å
B ×4 at 0.8624 0.4679 0.0000; neighbours 3 B at 1.72–1.79 Å, 2 Mn at 2.26 Å, 4 Ho at 2.66–2.68 Å
B ×4 at 0.8871 0.0466 0.0000; neighbours 3 B at 1.70–1.72 Å, 4 Mn at 2.25 Å, 2 Ho at 2.57 Å
Volume 56.5 Å³ per formula unit, formation energy -4.19 eV per formula unit

# Ho3LB7 in Cmcm (No. 63): L = Cr, Mo and W

- Ho3CrB7: a 3.407 Å, b 15.672 Å, c 9.262 Å, formation energy from the elements -7.45 eV per formula unit
- Ho3MoB7: a 3.431 Å, b 15.844 Å, c 9.391 Å, formation energy from the elements -7.47 eV per formula unit
- Ho3WB7: a 3.424 Å, b 15.843 Å, c 9.400 Å, formation energy from the elements -7.39 eV per formula unit

# Crystal structures of Ba2MgCu3HoO7 (±2 kcal/mol)

1) Cm, 192.3 Å³ per formula unit, relative energy 19.5 kcal/mol; a = 28.475 Å, b = 3.946 Å, c = 3.423 Å, β = 90.2 °
   Ba: 7 to 8 O at 2.62–3.06 Å
   Ho: 8 O at 2.16–3.22 Å
   Mg: 5 O at 2.02–2.36 Å
   Cu: 2 to 5 O at 1.87–2.13 Å
   O: 0 to 2 Cu at 1.87–2.13 Å, 0 to 4 Ba at 2.62–3.06 Å, 0 to 4 Ho at 2.16–3.22 Å, 0 to 2 Mg at 2.02–2.36 Å

2) Cm, 205.7 Å³ per formula unit, relative energy 0.0 kcal/mol; a = 28.299 Å, b = 3.783 Å, c = 3.861 Å, β = 95.5 °
   Ba: 8 to 9 O at 2.70–2.94 Å
   Ho: 8 O at 2.36–2.40 Å
   Mg: 3 O at 1.89–2.00 Å
   Cu: 2 to 4 O at 1.80–1.94 Å
   O: 0 to 2 Cu at 1.80–1.94 Å, 0 to 2 Mg at 1.89–2.00 Å, 1 to 4 Ba at 2.70–2.94 Å, 0 to 2 Ho at 2.36–2.40 Å

# Crystal structures of BaHoFe4O7 (±8 kJ/mol)

a) P2_1, 177.2 Å³ per formula unit, energy above the lowest 0.0 kJ/mol
   Ba: 10 O at 2.68–3.59 Å
   Ho: 6 O at 2.23–2.29 Å
   Fe: 4 O at 1.89–2.07 Å
   O: 2 to 4 Fe at 1.89–2.07 Å, 0 to 1 Ho at 2.23–2.29 Å, 0 to 2 Ba at 2.68–3.59 Å

b) C2, 176.3 Å³ per formula unit, energy above the lowest 6.1 kJ/mol
   Ba: 10 O at 2.69–3.63 Å
   Ho: 6 O at 2.22–2.28 Å
   Fe: 4 O at 1.92–2.04 Å
   O: 2 to 4 Fe at 1.92–2.04 Å, 0 to 1 Ho at 2.22–2.28 Å, 0 to 2 Ba at 2.69–3.63 Å

c) F-43m, 180.5 Å³ per formula unit, energy above the lowest 39.9 kJ/mol
   Ba: 12 O at 3.17 Å
   Ho: 6 O at 2.22 Å
   Fe: 4 O at 1.93–2.02 Å
   O: 2 to 4 Fe at 1.93–2.02 Å, 0 to 1 Ho at 2.22 Å, 0 to 2 Ba at 3.17 Å

# Crystal structures of Ba2Co4Ho2O11 (±3 kcal/mol)

a) Pmma, 222.2 Å³ per formula unit, relative energy 0.0 kcal/mol; a = 7.655 Å, b = 7.805 Å, c = 7.439 Å
   Ba: 12 O at 2.73–3.05 Å
   Ho: 10 O at 2.40–2.59 Å
   Co: 5 to 6 O at 1.82–2.13 Å
   O: 2 Co at 1.82–2.13 Å, 0 to 4 Ho at 2.40–2.59 Å, 0 to 4 Ba at 2.73–3.05 Å
b) Pmmm, 222.2 Å³ per formula unit, relative energy 0.9 kcal/mol; a = 3.806 Å, b = 7.455 Å, c = 7.831 Å
   Ba: 12 O at 2.71–3.05 Å
   Ho: 10 O at 2.43–2.62 Å
   Co: 5 to 6 O at 1.85–2.12 Å
   O: 2 Co at 1.85–2.12 Å, 0 to 4 Ho at 2.43–2.62 Å, 0 to 4 Ba at 2.71–3.05 Å

# Crystal structures of BaMgCo2HoO6 (±1.7 kcal/mol)

A) Cm, 137.7 Å³ per formula unit, relative energy 1.7 kcal/mol; a = 20.107 Å, b = 4.136 Å, c = 3.312 Å, β = 90.1 °
   Ba: 9 O at 2.67–3.31 Å
   Ho: 6 O at 2.23–2.37 Å
   Mg: 5 O at 2.08–2.20 Å
   Co: 5 O at 1.81–2.11 Å
   O: 0 to 2 Co at 1.81–2.11 Å, 0 to 2 Ho at 2.23–2.37 Å, 0 to 2 Mg at 2.08–2.20 Å, 0 to 4 Ba at 2.67–3.31 Å

B) Pm, 165.9 Å³ per formula unit, relative energy 34.6 kcal/mol; a = 3.870 Å, b = 3.685 Å, c = 11.632 Å, β = 90.0 °
   Ba: 10 O at 2.66–3.00 Å
   Ho: 8 O at 2.23–3.05 Å
   Mg: 4 O at 1.93–2.03 Å
   Co: 5 to 6 O at 1.86–2.10 Å
   O: 1 to 2 Co at 1.86–2.10 Å, 0 to 4 Ho at 2.23–3.05 Å, 0 to 4 Ba at 2.66–3.00 Å, 0 to 2 Mg at 1.93–2.03 Å

C) Cm, 153.7 Å³ per formula unit, relative energy 0.0 kcal/mol; a = 10.828 Å, b = 3.924 Å, c = 7.514 Å, β = 105.6 °
   Ba: 9 O at 2.57–3.55 Å
   Ho: 6 O at 2.17–2.38 Å
   Mg: 5 O at 1.96–2.10 Å
   Co: 4 to 5 O at 1.79–2.06 Å
   O: 1 to 2 Co at 1.79–2.06 Å, 0 to 2 Mg at 1.96–2.10 Å, 0 to 2 Ho at 2.17–2.38 Å, 0 to 3 Ba at 2.57–3.55 Å